## Crystal structures (computed, ±0.07 eV per atom)

LiBSi
Space group F-43m (No. 216), 12 atoms in the conventional cell
Cell: a = 4.979 Å
Li ×4 at 0.5000 0.5000 0.0000
Si ×4 at 0.0000 0.0000 0.5000
B ×4 at 0.7500 0.7500 0.2500
Volume 30.9 Å³ per formula unit, formation energy −0.52 eV per formula unit
Same arrangement of atoms: TcOsIr, YbPdSb, IrCuTl, CaBeHf

CaCeN2
Space group P1 (No. 1), 4 atoms in the conventional cell
Cell: a = 3.551 Å, b = 3.553 Å, c = 4.875 Å, α = 89.96 °, β = 89.91 °, γ = 89.72 °
Ca ×1 at 0.0045 0.0023 0.9930
Ce ×1 at 0.5121 0.5063 0.4738
N ×1 at 0.9820 0.9907 0.4989
N ×1 at 0.5014 0.5007 0.0343
Volume 61.5 Å³ per formula unit, formation energy −5.28 eV per formula unit

PuPd2Sb
Space group Fm-3m (No. 225), 16 atoms in the conventional cell
Cell: a = 6.778 Å
Pu ×4 at 0.0000 0.5000 0.0000
Sb ×4 at 0.5000 0.0000 0.5000
Pd ×8 at 0.7500 0.2500 0.7500
Volume 77.9 Å³ per formula unit, formation energy −3.10 eV per formula unit
Same arrangement of atoms: MnFe2Ga, LiPtHg2, ZrCo2In, Lu2TcAg

* * *

## Crystal structure (±0.03 eV per atom)

### Sm9Al5S21
Space group R3 (No. 146), 210 atoms in the conventional cell
Cell: a = 16.917 Å, c = 18.036 Å
Sm ×9 at 0.3009 0.4631 0.5800; neighbours 8 S at 2.78–3.72 Å
Sm ×9 at 0.9717 0.7954 0.2509; neighbours 8 S at 2.76–3.29 Å
Sm ×9 at 0.9774 0.8042 0.5732; neighbours 8 S at 2.80–3.76 Å
Sm ×9 at 0.0281 0.2021 0.4092; neighbours 7 S at 2.75–3.00 Å
Sm ×9 at 0.0275 0.2038 0.7531; neighbours 8 S at 2.77–3.29 Å
Sm ×9 at 0.6954 0.5327 0.4086; neighbours 8 S at 2.79–3.69 Å
Al ×9 at 0.0031 0.6653 0.3868; neighbours 4 S at 2.21–2.25 Å
Al ×9 at 0.6728 0.6693 0.5534; neighbours 4 S at 2.21–2.25 Å
Al ×3 at 0.0000 0.0000 0.8566; neighbours 6 S at 2.40–2.47 Å
Al ×3 at 0.0000 0.0000 0.1713; neighbours 6 S at 2.32–2.59 Å
Al ×3 at 0.0000 0.0000 0.6735; neighbours 6 S at 2.31–2.60 Å
Al ×3 at 0.0000 0.0000 0.3544; neighbours 6 S at 2.39–2.47 Å
S ×9 at 0.0023 0.6671 0.5090; neighbours 1 Al at 2.21 Å, 3 Sm at 2.79–2.82 Å
S ×9 at 0.6663 0.6664 0.3423; neighbours 1 Al at 2.21 Å, 3 Sm at 2.77–2.82 Å
S ×9 at 0.1144 0.7924 0.3343; neighbours 1 Al at 2.24 Å, 3 Sm at 2.81–3.00 Å
S ×9 at 0.1126 0.7998 0.6713; neighbours 1 Al at 2.23 Å, 3 Sm at 2.78–2.95 Å
S ×9 at 0.7704 0.1287 0.3368; neighbours 1 Al at 2.25 Å, 3 Sm at 2.76–2.91 Å
S ×9 at 0.5639 0.5384 0.5045; neighbours 1 Al at 2.24 Å, 3 Sm at 2.77–2.97 Å
S ×9 at 0.8877 0.2003 0.5001; neighbours 1 Al at 2.23 Å, 3 Sm at 2.84–2.96 Å
S ×9 at 0.2181 0.8732 0.5046; neighbours 1 Al at 2.25 Å, 3 Sm at 2.75–2.94 Å
S ×9 at 0.9828 0.8704 0.4212; neighbours 1 Al at 2.39 Å, 4 Sm at 2.81–3.29 Å
S ×9 at 0.9851 0.8800 0.7706; neighbours 2 Al at 2.47–2.60 Å, 4 Sm at 2.82–3.76 Å
S ×9 at 0.6516 0.2071 0.4418; neighbours 1 Al at 2.32 Å, 4 Sm at 2.79–3.72 Å
S ×9 at 0.0155 0.1200 0.2678; neighbours 2 Al at 2.47–2.59 Å, 4 Sm at 2.83–3.69 Å
S ×9 at 0.0118 0.1245 0.6104; neighbours 1 Al at 2.31 Å, 3 Sm at 2.80–2.87 Å
S ×9 at 0.3525 0.7976 0.5900; neighbours 1 Al at 2.40 Å, 4 Sm at 2.79–3.29 Å
Volume 745.0 Å³ per formula unit, formation energy -71.14 eV per formula unit